# Crystal structure (calculated, ±0.05 eV per atom)

NdPt4B
Space group P6/mmm (No. 191), 12 atoms in the conventional cell
Cell: a = 5.415 Å, c = 7.588 Å
Nd ×1 at 0.0000 0.0000 0.5000
Nd ×1 at 0.0000 0.0000 0.0000
B ×2 at 0.6667 0.3333 0.0000
Pt ×2 at 0.6667 0.3333 0.5000
Pt ×6 at 0.0000 0.5000 0.2015
Volume 96.3 Å³ per formula unit, formation energy -4.62 eV per formula unit

* * *

# Crystal structure (±0.03 eV per atom)

### Pb2GdAl3O8
Space group Pn-3m (No. 224), 56 atoms in the conventional cell, origin choice 2
Cell: a = 9.441 Å
Gd ×4 at 0.5000 0.0000 0.5000
Al ×12 at 0.7500 0.2500 0.5000
Pb ×8 at 0.6167 0.6167 0.6167
O ×24 at 0.7647 0.4085 0.4085
O ×8 at 0.8600 0.8600 0.8600
Volume 210.4 Å³ per formula unit, formation energy -40.07 eV per formula unit